# Relaxed crystal structures (computed, from a machine-learned potential, ±5 kJ/mol per atom)

KCaEuSeO6
Space group F-43m (No. 216), 40 atoms in the conventional cell
Cell: a = 7.887 Å
K ×4 at 0.0000 0.0000 0.0000; neighbours 12 O at 2.80 Å
Ca ×4 at 0.2500 0.2500 0.7500; neighbours 6 O at 2.18 Å
Eu ×4 at 0.5000 0.5000 0.5000; neighbours 12 O at 2.80 Å
Se ×4 at 0.2500 0.7500 0.7500; neighbours 6 O at 1.77 Å
O ×24 at 0.2500 0.5258 0.7500; neighbours 1 Se at 1.77 Å, 1 Ca at 2.18 Å, 2 K at 2.80 Å, 2 Eu at 2.80 Å
Volume 122.7 Å³ per formula unit, formation energy -2025 kJ/mol

CaMg2Eu
Space group Fm-3m (No. 225), 16 atoms in the conventional cell
Cell: a = 8.028 Å
Ca ×4 at 0.5000 0.0000 0.0000; neighbours 8 Mg at 3.48 Å, 6 Eu at 4.01 Å
Eu ×4 at 0.0000 0.5000 0.5000; neighbours 8 Mg at 3.48 Å, 6 Ca at 4.01 Å
Mg ×8 at 0.7500 0.2500 0.7500; neighbours 4 Eu at 3.48 Å, 4 Ca at 3.48 Å
Volume 129.4 Å³ per formula unit, formation energy -31 kJ/mol

CaEuMn4O12
Space group Pm (No. 6), 18 atoms in the conventional cell
Cell: a = 5.314 Å, b = 7.070 Å, c = 5.797 Å, β = 97.35 °
Ca ×1 at 0.5308 0.5000 0.6371; neighbours 8 O at 2.33–2.50 Å
Eu ×1 at 0.9837 0.0000 0.8690; neighbours 8 O at 2.27–2.53 Å
Mn ×2 at 0.4522 0.2557 0.1005; neighbours 5 O at 1.69–1.88 Å
Mn ×2 at 0.9643 0.2425 0.4203; neighbours 5 O at 1.74–1.96 Å
O ×2 at 0.7651 0.2221 0.6351; neighbours 1 Mn at 1.74 Å, 1 Eu at 2.29 Å, 1 Ca at 2.33 Å
O ×2 at 0.2918 0.3131 0.3240; neighbours 2 Mn at 1.69–1.96 Å, 1 Ca at 2.46 Å
O ×2 at 0.7886 0.1872 0.1440; neighbours 2 Mn at 1.79–1.84 Å, 1 Eu at 2.41 Å
O ×2 at 0.2723 0.2804 0.8397; neighbours 1 Mn at 1.69 Å, 1 Ca at 2.47 Å, 1 Eu at 2.53 Å
O ×1 at 0.3611 0.0000 0.1021; neighbours 2 Mn at 1.87 Å, 1 Eu at 2.27 Å
O ×1 at 0.5834 0.5000 0.0720; neighbours 2 Mn at 1.88 Å, 1 Ca at 2.50 Å
O ×1 at 0.0887 0.0000 0.4877; neighbours 2 Mn at 1.86 Å, 1 Eu at 2.35 Å
O ×1 at 0.8832 0.5000 0.4029; neighbours 2 Mn at 1.87 Å, 1 Ca at 2.45 Å
Volume 216.0 Å³ per formula unit, formation energy -3205 kJ/mol

SrCaEuMnO6
Space group P1 (No. 1), 10 atoms in the conventional cell
Cell: a = 5.563 Å, b = 5.617 Å, c = 5.626 Å, α = 91.54 °, β = 117.18 °, γ = 119.55 °
Sr ×1 at 0.4672 0.7388 0.2077; neighbours 11 O at 2.48–3.22 Å
Ca ×1 at 0.9889 0.9950 0.9791; neighbours 6 O at 2.18–2.34 Å
Eu ×1 at 0.4467 0.2202 0.6650; neighbours 6 O at 2.25–2.51 Å
Mn ×1 at 0.0039 0.5120 0.5003; neighbours 6 O at 1.79–2.00 Å
O ×1 at 0.5426 0.2153 0.2955; neighbours 1 Mn at 1.92 Å, 1 Ca at 2.30 Å, 1 Eu at 2.37 Å, 2 Sr at 2.49–3.19 Å
O ×1 at 0.4604 0.8295 0.7302; neighbours 1 Mn at 1.93 Å, 1 Ca at 2.22 Å, 1 Eu at 2.27 Å, 2 Sr at 2.73–2.99 Å
O ×1 at 0.1229 0.2899 0.7485; neighbours 1 Mn at 2.00 Å, 1 Ca at 2.18 Å, 1 Eu at 2.25 Å, 2 Sr at 2.66–3.22 Å
O ×1 at 0.9561 0.7515 0.3055; neighbours 1 Mn at 1.80 Å, 1 Ca at 2.34 Å, 1 Eu at 2.46 Å, 2 Sr at 2.48–3.17 Å
O ×1 at 0.0753 0.3305 0.3006; neighbours 1 Mn at 1.79 Å, 1 Ca at 2.28 Å, 1 Eu at 2.51 Å, 2 Sr at 2.54–3.16 Å
O ×1 at 0.9359 0.6174 0.7676; neighbours 1 Mn at 1.86 Å, 1 Ca at 2.22 Å, 1 Eu at 2.29 Å, 1 Sr at 2.56 Å
Volume 128.6 Å³ per formula unit, formation energy -2551 kJ/mol